Relaxed crystal structures (computed, from a machine-learned potential, ±0.05 eV/atom)

### KH4O4F
Space group Pbca (No. 61), 80 atoms in the conventional cell
Cell: a = 5.962 Å, b = 12.069 Å, c = 11.024 Å
K ×8 at 0.8088 0.6308 0.4450; neighbours 2 F at 2.67 Å, 7 O at 2.76–3.09 Å
H ×8 at 0.7719 0.6803 0.1548; neighbours 1 O at 0.99 Å
H ×8 at 0.9227 0.8752 0.3671; neighbours 1 O at 0.99 Å
H ×8 at 0.7082 0.4877 0.2085; neighbours 1 O at 0.98 Å
H ×8 at 0.6059 0.8156 0.2752; neighbours 1 O at 0.99 Å
O ×8 at 0.8742 0.6167 0.1677; neighbours 1 H at 0.99 Å, 1 O at 1.45 Å, 2 K at 2.88–3.09 Å
O ×8 at 0.7887 0.9227 0.3557; neighbours 1 H at 0.99 Å, 1 O at 1.45 Å, 1 K at 2.76 Å
O ×8 at 0.7299 0.5257 0.1309; neighbours 1 H at 0.98 Å, 1 O at 1.45 Å, 2 K at 2.80–2.93 Å
O ×8 at 0.6127 0.8399 0.3611; neighbours 1 H at 0.99 Å, 1 O at 1.45 Å, 2 K at 2.82–2.93 Å
F ×8 at 0.6032 0.7805 0.1370; neighbours 2 K at 2.67 Å
Volume 99.2 Å³ per formula unit, formation energy -1.108 eV/atom

---

### KH4O4F
Space group Pbca (No. 61), 80 atoms in the conventional cell
Cell: a = 5.622 Å, b = 13.160 Å, c = 12.501 Å
K ×8 at 0.2384 0.2361 0.1163; neighbours 3 F at 2.57–3.14 Å, 5 O at 2.70–3.11 Å
H ×8 at 0.0718 0.4262 0.2630; neighbours 1 O at 0.97 Å
H ×8 at 0.6987 0.1737 0.1573; neighbours 1 O at 0.98 Å
H ×8 at 0.6758 0.0635 0.2033; neighbours 1 O at 0.97 Å
H ×8 at 0.2494 0.8646 0.3343; neighbours 1 O at 1.00 Å
O ×8 at 0.7381 0.9811 0.9473; neighbours 1 O at 1.20 Å, 1 K at 2.97 Å
O ×8 at 0.2842 0.4347 0.0214; neighbours 1 O at 1.20 Å, 1 K at 2.88 Å
O ×8 at 0.2399 0.4165 0.2764; neighbours 2 H at 0.97–1.00 Å, 1 K at 3.11 Å
O ×8 at 0.6009 0.1295 0.2027; neighbours 2 H at 0.97 Å, 2 K at 2.70–2.77 Å
F ×8 at 0.7855 0.2738 0.0878; neighbours 3 K at 2.57–3.14 Å
Volume 115.6 Å³ per formula unit, formation energy -1.247 eV/atom

---

### KH3PO3F
Space group P2_1/c (No. 14), 36 atoms in the conventional cell
Cell: a = 6.434 Å, b = 10.774 Å, c = 7.761 Å, β = 125.45 °
K ×4 at 0.5626 0.3179 0.9539; neighbours 2 F at 2.63–2.69 Å, 5 O at 2.72–2.93 Å
P ×4 at 0.8950 0.0426 0.2075; neighbours 1 H at 1.39 Å, 3 O at 1.50–1.58 Å
H ×4 at 0.7819 0.9403 0.2310; neighbours 1 P at 1.39 Å
H ×4 at 0.7750 0.0356 0.8774; neighbours 1 O at 1.00 Å
H ×4 at 0.0880 0.2220 0.4521; neighbours 1 F at 1.00 Å
O ×4 at 0.1624 0.0103 0.2825; neighbours 1 P at 1.50 Å, 2 K at 2.72–2.80 Å
O ×4 at 0.7212 0.0732 0.9637; neighbours 1 H at 1.00 Å, 1 P at 1.58 Å, 1 K at 2.81 Å
O ×4 at 0.8670 0.1514 0.3157; neighbours 1 P at 1.51 Å, 2 K at 2.74–2.93 Å
F ×4 at 0.2482 0.2706 0.5469; neighbours 1 H at 1.00 Å, 2 K at 2.63–2.69 Å
Volume 109.6 Å³ per formula unit, formation energy -1.833 eV/atom

---

### KHPO3F
Space group P2_1 (No. 4), 56 atoms in the conventional cell
Cell: a = 7.124 Å, b = 13.944 Å, c = 7.640 Å, β = 91.14 °
K ×2 at 0.1196 0.8287 0.5808; neighbours 6 O at 2.63–3.28 Å, 4 F at 2.86–3.31 Å
K ×2 at 0.2006 0.3578 0.9009; neighbours 7 O at 2.67–3.23 Å, 1 F at 2.78 Å
K ×2 at 0.1899 0.6008 0.2129; neighbours 8 O at 2.71–3.22 Å, 1 F at 2.95 Å
K ×2 at 0.4939 0.0910 0.3153; neighbours 8 O at 2.70–3.48 Å, 2 F at 2.72–3.24 Å
P ×2 at 0.0438 0.5867 0.7098; neighbours 3 O at 1.48–1.58 Å, 1 F at 1.58 Å
P ×2 at 0.2931 0.8383 0.1014; neighbours 3 O at 1.47–1.57 Å, 1 F at 1.59 Å
P ×2 at 0.3068 0.1027 0.7882; neighbours 3 O at 1.49–1.55 Å, 1 F at 1.57 Å
P ×2 at 0.3589 0.3563 0.3721; neighbours 3 O at 1.48–1.57 Å, 1 F at 1.58 Å
H ×2 at 0.1363 0.1542 0.0982; neighbours 1 O at 1.00 Å
H ×2 at 0.3194 0.2478 0.5749; neighbours 1 O at 1.01 Å
H ×2 at 0.4312 0.9977 0.9816; neighbours 1 O at 1.01 Å
H ×2 at 0.4476 0.7705 0.8935; neighbours 1 O at 1.01 Å
O ×2 at 0.1148 0.1568 0.2271; neighbours 1 H at 1.00 Å, 1 P at 1.58 Å, 2 K at 2.92–3.28 Å
O ×2 at 0.1415 0.6302 0.5600; neighbours 1 P at 1.48 Å, 3 K at 2.71–2.80 Å
O ×2 at 0.1570 0.5468 0.8580; neighbours 1 P at 1.48 Å, 3 K at 2.67–2.91 Å
O ×2 at 0.1784 0.1606 0.8978; neighbours 1 P at 1.49 Å, 2 K at 2.75–2.86 Å
O ×2 at 0.1796 0.8014 0.2455; neighbours 1 P at 1.47 Å, 3 K at 2.63–3.01 Å
O ×2 at 0.2154 0.4000 0.2548; neighbours 1 P at 1.48 Å, 3 K at 2.77–2.89 Å
O ×2 at 0.2648 0.3117 0.5370; neighbours 1 H at 1.01 Å, 1 P at 1.57 Å, 2 K at 2.87–2.90 Å
O ×2 at 0.3954 0.1507 0.6370; neighbours 1 P at 1.49 Å, 2 K at 2.70–3.22 Å
O ×2 at 0.4170 0.9239 0.1273; neighbours 1 P at 1.50 Å, 2 K at 2.79–2.89 Å
O ×2 at 0.4021 0.7540 0.0135; neighbours 1 H at 1.01 Å, 1 P at 1.57 Å, 3 K at 3.04–3.48 Å
O ×2 at 0.4627 0.0488 0.8935; neighbours 1 H at 1.01 Å, 1 P at 1.55 Å, 2 K at 2.72–3.28 Å
O ×2 at 0.4961 0.7903 0.6998; neighbours 1 P at 1.50 Å, 2 K at 2.78–2.87 Å
F ×2 at 0.0793 0.0013 0.3653; neighbours 1 P at 1.58 Å, 2 K at 2.93–3.24 Å
F ×2 at 0.1512 0.8675 0.9481; neighbours 1 P at 1.59 Å, 2 K at 2.78–2.86 Å
F ×2 at 0.1821 0.0185 0.7138; neighbours 1 P at 1.57 Å, 2 K at 2.87–2.95 Å
F ×2 at 0.4744 0.4410 0.4590; neighbours 1 P at 1.58 Å, 2 K at 2.72–3.31 Å
Volume 94.8 Å³ per formula unit, formation energy -2.368 eV/atom

---

### KH3PO4F
Space group P2_1/c (No. 14), 40 atoms in the conventional cell
Cell: a = 6.101 Å, b = 12.061 Å, c = 7.013 Å, β = 116.00 °
K ×4 at 0.6475 0.1338 0.8847; neighbours 2 F at 2.62–2.68 Å, 7 O at 2.83–3.18 Å
P ×4 at 0.8442 0.8594 0.5918; neighbours 4 O at 1.50–1.58 Å
H ×4 at 0.5234 0.8872 0.7148; neighbours 1 F at 0.99 Å
H ×4 at 0.9539 0.7082 0.7803; neighbours 1 O at 1.01 Å
H ×4 at 0.9703 0.5175 0.8083; neighbours 1 O at 1.00 Å
O ×4 at 0.5930 0.8327 0.5687; neighbours 1 P at 1.50 Å, 2 K at 2.89–2.90 Å
O ×4 at 0.8615 0.6199 0.8873; neighbours 1 P at 1.50 Å, 1 K at 2.85 Å
O ×4 at 0.9436 0.9632 0.7419; neighbours 1 H at 1.00 Å, 1 P at 1.58 Å, 2 K at 2.95–3.18 Å
O ×4 at 0.9767 0.2613 0.7895; neighbours 1 H at 1.01 Å, 1 P at 1.58 Å, 2 K at 2.83–2.95 Å
F ×4 at 0.5204 0.4248 0.6815; neighbours 1 H at 0.99 Å, 2 K at 2.62–2.68 Å
Volume 115.9 Å³ per formula unit, formation energy -2.006 eV/atom

---

### K3H3S2O8F2
Space group C2 (No. 5), 72 atoms in the conventional cell
Cell: a = 19.471 Å, b = 5.503 Å, c = 10.549 Å, β = 112.26 °
K ×4 at 0.1651 0.4373 0.5788; neighbours 1 F at 2.61 Å, 8 O at 2.73–3.41 Å
K ×4 at 0.2600 0.3625 0.1549; neighbours 6 O at 2.72–3.14 Å
K ×2 at 0.5000 0.4793 0.0000; neighbours 4 O at 2.75–2.94 Å, 4 F at 2.87–3.35 Å
K ×2 at 0.5000 0.4193 0.5000; neighbours 2 F at 2.65 Å, 6 O at 2.77–3.15 Å
H ×4 at 0.4358 0.2667 0.6802; neighbours 1 O at 1.07 Å
H ×4 at 0.0171 0.4126 0.6642; neighbours 1 O at 1.02 Å
H ×4 at 0.4106 0.0102 0.0256; neighbours 1 O at 0.99 Å
S ×4 at 0.1054 0.2553 0.8411; neighbours 3 O at 1.48–1.61 Å
S ×4 at 0.3494 0.5583 0.6524; neighbours 3 O at 1.47–1.61 Å
O ×4 at 0.1036 0.9887 0.8573; neighbours 1 S at 1.48 Å, 2 K at 2.80–2.94 Å
O ×4 at 0.0608 0.2991 0.6794; neighbours 1 H at 1.02 Å, 1 S at 1.61 Å, 2 K at 2.73–2.77 Å
O ×4 at 0.1000 0.5994 0.0616; neighbours 1 H at 0.99 Å, 1 F at 1.44 Å
O ×4 at 0.1823 0.3347 0.8621; neighbours 1 S at 1.49 Å, 4 K at 2.86–3.14 Å
O ×4 at 0.3079 0.3736 0.5280; neighbours 1 O at 1.50 Å, 1 S at 1.61 Å, 3 K at 2.78–3.41 Å
O ×4 at 0.4277 0.4366 0.7210; neighbours 1 H at 1.07 Å, 1 S at 1.57 Å, 2 K at 2.75–3.15 Å
O ×4 at 0.3098 0.5183 0.7444; neighbours 1 S at 1.47 Å, 2 K at 2.73–2.77 Å
O ×4 at 0.3412 0.4358 0.4251; neighbours 1 O at 1.50 Å, 4 K at 2.72–2.89 Å
F ×4 at 0.4341 0.9298 0.8763; neighbours 1 O at 1.44 Å, 2 K at 2.87–3.35 Å
F ×4 at 0.4543 0.0742 0.6252; neighbours 2 K at 2.61–2.65 Å
Volume 261.5 Å³ per formula unit, formation energy -1.353 eV/atom